# Relaxed crystal structure (computed, machine-learned potential, ±3 kJ/mol per atom)

### Cu2TiV3P6O24
Space group R3 (No. 146), 108 atoms in the conventional cell
Cell: a = 8.466 Å, c = 20.760 Å
Ti ×3 at 0.3333 0.6667 0.5250; neighbours 6 O at 1.88–1.97 Å
V ×3 at 0.0000 0.0000 0.3582; neighbours 6 O at 1.87–1.94 Å
V ×3 at 0.6667 0.3333 0.4756; neighbours 6 O at 1.87–1.94 Å
V ×3 at 0.0000 0.0000 0.6419; neighbours 6 O at 1.88–1.94 Å
Cu ×3 at 0.6667 0.3333 0.3335; neighbours 6 O at 2.26 Å
Cu ×3 at 0.0000 0.0000 0.5000; neighbours 6 O at 2.25 Å
P ×9 at 0.3338 0.9577 0.4162; neighbours 4 O at 1.52 Å
P ×9 at 0.9543 0.6231 0.5837; neighbours 4 O at 1.52 Å
O ×9 at 0.5194 0.6591 0.3555; neighbours 1 P at 1.52 Å, 1 V at 1.88 Å
O ×9 at 0.5042 0.1470 0.4153; neighbours 1 P at 1.53 Å, 1 V at 1.94 Å, 1 Cu at 2.26 Å
O ×9 at 0.3266 0.8510 0.4764; neighbours 1 P at 1.53 Å, 1 Ti at 1.88 Å
O ×9 at 0.1638 0.9777 0.4182; neighbours 1 P at 1.53 Å, 1 V at 1.94 Å, 1 Cu at 2.26 Å
O ×9 at 0.8512 0.5256 0.5228; neighbours 1 P at 1.52 Å, 1 V at 1.87 Å
O ×9 at 0.1435 0.6420 0.5854; neighbours 1 P at 1.53 Å, 1 Ti at 1.97 Å, 1 Cu at 2.27 Å
O ×9 at 0.9742 0.8131 0.5817; neighbours 1 P at 1.53 Å, 1 V at 1.94 Å, 1 Cu at 2.25 Å
O ×9 at 0.6640 0.1438 0.6446; neighbours 1 P at 1.52 Å, 1 V at 1.87 Å
Volume 429.5 Å³ per formula unit, formation energy -8319 kJ/mol
Same arrangement of atoms: CoNi2Fe3P6O24, Mn2FeV3P6O24, Co2Fe3WP6O24, Ni2CrV3P6O24